Crystal structures (computed, from a machine-learned potential, ±0.05 eV/atom)

Mg2Sn3O8
Space group C2/m (No. 12), 26 atoms in the conventional cell
Cell: a = 9.963 Å, b = 6.095 Å, c = 5.319 Å, β = 100.45 °
Mg ×4 at 0.7952 0.5000 0.4215
Sn ×2 at 0.0000 0.0000 0.5000
Sn ×4 at 0.0000 0.7424 0.0000
O ×4 at 0.1057 0.5000 0.8687
O ×4 at 0.6047 0.5000 0.8649
O ×8 at 0.8765 0.2269 0.6372
Volume 158.8 Å³ per formula unit, formation energy -2.255 eV/atom

Zn2MnNb2O8
Space group C2/c (No. 15), 52 atoms in the conventional cell
Cell: a = 19.220 Å, b = 5.904 Å, c = 5.215 Å, β = 90.21 °
Mn ×4 at 0.5000 0.1599 0.2500
Nb ×8 at 0.1172 0.1618 0.2386
Zn ×8 at 0.2789 0.1534 0.2616
O ×8 at 0.0713 0.1106 0.5691
O ×8 at 0.0607 0.3739 0.0968
O ×8 at 0.1813 0.1019 0.9423
O ×8 at 0.1935 0.6449 0.8691
Volume 147.9 Å³ per formula unit, formation energy -2.460 eV/atom

Nd3Zn22
Space group I4_1/amd (No. 141), 100 atoms in the conventional cell, origin choice 2
Cell: a = 8.833 Å, c = 21.141 Å
Nd ×8 at 0.5000 0.7500 0.9967
Nd ×4 at 0.5000 0.2500 0.6250
Zn ×32 at 0.7321 0.5081 0.6889
Zn ×16 at 0.2775 0.7500 0.8739
Zn ×16 at 0.8522 0.2500 0.6326
Zn ×16 at 0.8475 0.7500 0.9877
Zn ×8 at 0.7500 0.2500 0.7500
Volume 412.3 Å³ per formula unit, formation energy -0.291 eV/atom

Sr7CaMn4Fe4O24
Space group R3m (No. 160), 120 atoms in the conventional cell
Cell: a = 10.751 Å, c = 13.166 Å
Sr ×9 at 0.8337 0.1663 0.4169
Sr ×9 at 0.6676 0.8338 0.5832
Sr ×3 at 0.0000 0.0000 0.7495
Ca ×3 at 0.0000 0.0000 0.2526
Mn ×9 at 0.6677 0.8338 0.3334
Mn ×3 at 0.0000 0.0000 0.4998
Fe ×3 at 0.0000 0.0000 0.0010
Fe ×9 at 0.8338 0.6676 0.1671
O ×9 at 0.1637 0.0819 0.0839
O ×18 at 0.0006 0.7526 0.2501
O ×9 at 0.8355 0.9178 0.4146
O ×9 at 0.5012 0.2506 0.2512
O ×18 at 0.3328 0.9170 0.4163
O ×9 at 0.1667 0.0833 0.5824
Volume 439.3 Å³ per formula unit, formation energy -2.374 eV/atom

La4GaSi3
Space group Pmm2 (No. 25), 8 atoms in the conventional cell
Cell: a = 4.041 Å, b = 4.527 Å, c = 11.306 Å
La ×1 at 0.0000 0.0000 0.3614
La ×1 at 0.0000 0.5000 0.8564
La ×1 at 0.5000 0.5000 0.1429
La ×1 at 0.5000 0.0000 0.6405
Ga ×1 at 0.0000 0.0000 0.0679
Si ×1 at 0.0000 0.5000 0.5683
Si ×1 at 0.5000 0.5000 0.4336
Si ×1 at 0.5000 0.0000 0.9291
Volume 206.8 Å³ per formula unit, formation energy -0.771 eV/atom

K2Al2Si2O9
Space group P2_12_12_1 (No. 19), 60 atoms in the conventional cell
Cell: a = 9.369 Å, b = 9.597 Å, c = 9.683 Å
K ×4 at 0.2227 0.7363 0.6267
K ×4 at 0.4499 0.9242 0.9279
Al ×4 at 0.9031 0.9031 0.7066
Al ×4 at 0.6159 0.6136 0.9278
Si ×4 at 0.1577 0.0777 0.8055
Si ×4 at 0.7858 0.9025 0.0068
O ×4 at 0.1884 0.7367 0.9976
O ×4 at 0.9309 0.8681 0.0916
O ×4 at 0.1814 0.9099 0.2411
O ×4 at 0.3072 0.5296 0.4304
O ×4 at 0.8204 0.9580 0.8543
O ×4 at 0.9241 0.4704 0.7966
O ×4 at 0.9236 0.7252 0.6900
O ×4 at 0.8289 0.5220 0.5364
O ×4 at 0.5690 0.7958 0.6396
Volume 217.7 Å³ per formula unit, formation energy -2.776 eV/atom

LaCo8Si5
Space group I4/mcm (No. 140), 56 atoms in the conventional cell
Cell: a = 7.772 Å, c = 11.521 Å
La ×4 at 0.5000 0.5000 0.2500
Co ×16 at 0.1162 0.6162 0.1782
Co ×16 at 0.0582 0.2089 0.5000
Si ×16 at 0.6827 0.1827 0.1261
Si ×4 at 0.0000 0.5000 0.5000
Volume 174.0 Å³ per formula unit, formation energy -0.463 eV/atom

Na2AgGaCl6
Space group Fm-3m (No. 225), 40 atoms in the conventional cell
Cell: a = 9.949 Å
Na ×8 at 0.2500 0.7500 0.2500
Ga ×4 at 0.5000 0.0000 0.5000
Ag ×4 at 0.5000 0.0000 0.0000
Cl ×24 at 0.2353 0.5000 0.5000
Volume 246.2 Å³ per formula unit, formation energy -1.379 eV/atom


Crystal structure (±1.2 kcal/mol per atom)

Na29Li13Ba19
Space group F-43m (No. 216), 488 atoms in the conventional cell
Cell: a = 27.271 Å
Ba ×48 at 0.0916 0.0916 0.2072
Ba ×16 at 0.4060 0.4060 0.5940
Ba ×48 at 0.2471 0.4383 0.5617
Ba ×16 at 0.3431 0.3431 0.3431
Ba ×16 at 0.1558 0.1558 0.8442
Ba ×4 at 0.5000 0.5000 0.5000
Ba ×4 at 0.2500 0.2500 0.7500
Na ×48 at 0.3555 0.5465 0.5465
Na ×48 at 0.0181 0.1993 0.8007
Na ×16 at 0.2003 0.2003 0.2003
Na ×48 at 0.1722 0.3278 0.0126
Na ×48 at 0.1110 0.2029 0.7029
Na ×24 at 0.2500 0.9098 0.7500
Li ×16 at 0.9320 0.0680 0.9320
Li ×48 at 0.4739 0.1148 0.6148
Li ×24 at 0.1374 0.0000 0.0000
Li ×16 at 0.0386 0.0386 0.9614
Volume 2535.3 Å³ per formula unit, formation energy −30 kcal/mol